## Crystal structures (computed, ±0.07 eV per atom)

### ThH2CP2O8
Space group Pna2_1 (No. 33), 56 atoms in the conventional cell
Cell: a = 8.994 Å, b = 10.782 Å, c = 8.418 Å
Th ×4 at 0.2401 0.9000 0.7151
P ×4 at 0.3427 0.6013 0.8652
P ×4 at 0.1369 0.5954 0.5676
H ×4 at 0.2826 0.4355 0.6909
H ×4 at 0.1302 0.4811 0.8081
C ×4 at 0.2212 0.5158 0.7345
O ×4 at 0.0511 0.2275 0.7747
O ×4 at 0.9612 0.2578 0.6754
O ×4 at 0.2888 0.7345 0.8800
O ×4 at 0.4993 0.5967 0.7966
O ×4 at 0.3362 0.5350 0.0246
O ×4 at 0.1918 0.7288 0.5606
O ×4 at 0.9695 0.5907 0.5971
O ×4 at 0.1778 0.5256 0.4162
Volume 204.1 Å³ per formula unit, formation energy -27.93 eV per formula unit

---

### UH6CP2O10
Space group Pna2_1 (No. 33), 80 atoms in the conventional cell
Cell: a = 10.540 Å, b = 7.932 Å, c = 10.609 Å
U ×4 at 0.1498 0.6323 0.3714
P ×4 at 0.4511 0.5203 0.4858
P ×4 at 0.3051 0.7507 0.6603
H ×4 at 0.8969 0.6808 0.2324
H ×4 at 0.9715 0.5456 0.1560
H ×4 at 0.2117 0.6420 0.8254
H ×4 at 0.5190 0.2837 0.5672
H ×4 at 0.4332 0.5124 0.7100
H ×4 at 0.5264 0.6839 0.6593
C ×4 at 0.4399 0.6130 0.6399
O ×4 at 0.0462 0.5259 0.4784
O ×4 at 0.2479 0.7481 0.2646
O ×4 at 0.9815 0.6503 0.2021
O ×4 at 0.0177 0.8639 0.3947
O ×4 at 0.2461 0.7878 0.5335
O ×4 at 0.3190 0.4695 0.4441
O ×4 at 0.1528 0.4008 0.2354
O ×4 at 0.2009 0.6470 0.7340
O ×4 at 0.5387 0.3613 0.4979
O ×4 at 0.3002 0.1256 0.4955
Volume 221.7 Å³ per formula unit, formation energy -32.21 eV per formula unit

---

### U2H2CP2O14
Space group P2_1/c (No. 14), 84 atoms in the conventional cell
Cell: a = 8.876 Å, b = 13.019 Å, c = 10.442 Å, β = 107.59 °
U ×4 at 0.0408 0.2934 0.5486
U ×4 at 0.4353 0.4946 0.7506
P ×4 at 0.6898 0.3778 0.5720
P ×4 at 0.6856 0.1486 0.5271
H ×4 at 0.7142 0.2443 0.7246
H ×4 at 0.5186 0.2494 0.6213
C ×4 at 0.6402 0.2534 0.6203
O ×4 at 0.2749 0.4061 0.6560
O ×4 at 0.3373 0.3296 0.4083
O ×4 at 0.6128 0.4541 0.6421
O ×4 at 0.9791 0.3627 0.3967
O ×4 at 0.8346 0.1824 0.4936
O ×4 at 0.6361 0.3910 0.4197
O ×4 at 0.5824 0.5819 0.8425
O ×4 at 0.1147 0.2210 0.6960
O ×4 at 0.0775 0.1036 0.4036
O ×4 at 0.2898 0.2559 0.4542
O ×4 at 0.8715 0.3808 0.6236
O ×4 at 0.5494 0.1307 0.3983
O ×4 at 0.7108 0.0555 0.6208
O ×4 at 0.0094 0.5311 0.1280
Volume 287.6 Å³ per formula unit, formation energy -39.78 eV per formula unit

---

### UH2CP2O9
Space group Pna2_1 (No. 33), 60 atoms in the conventional cell
Cell: a = 18.270 Å, b = 8.445 Å, c = 5.230 Å
U ×4 at 0.3917 0.7902 0.5061
P ×4 at 0.2723 0.1036 0.2945
P ×4 at 0.4342 0.1817 0.2902
H ×4 at 0.3325 0.3490 0.1934
H ×4 at 0.3474 0.2007 0.9602
C ×4 at 0.3449 0.2234 0.1658
O ×4 at 0.4314 0.2427 0.5956
O ×4 at 0.4140 0.3962 0.6085
O ×4 at 0.4466 0.0077 0.3193
O ×4 at 0.4040 0.6738 0.2295
O ×4 at 0.2953 0.9315 0.3131
O ×4 at 0.3792 0.9079 0.7822
O ×4 at 0.4915 0.2746 0.1534
O ×4 at 0.2646 0.1374 0.5882
O ×4 at 0.2038 0.1349 0.1481
Volume 201.7 Å³ per formula unit, formation energy -24.37 eV per formula unit